## Relaxed crystal structures (computed, from a machine-learned potential, ±0.07 eV/atom)

### Ga2C3N6
Space group R-3c (No. 167), 66 atoms in the conventional cell
Cell: a = 5.558 Å, c = 27.757 Å
Ga ×12 at 0.0000 0.0000 0.1642
C ×18 at 0.9785 0.6451 0.0833
N ×36 at 0.9467 0.6654 0.1265
Volume 123.8 Å³ per formula unit, formation energy 0.007 eV/atom
Same arrangement of atoms: Cr2C3N6, Al2C3N6, Sc2C3N6, Co2C3N6

### Np3Al
Space group Pm-3m (No. 221), 4 atoms in the conventional cell
Cell: a = 4.437 Å
Np ×3 at 0.5000 0.5000 0.0000
Al ×1 at 0.0000 0.0000 0.0000
Volume 87.3 Å³ per formula unit, formation energy 0.022 eV/atom
Same arrangement of atoms: La3Pb, Rb3Pt, Pm3Ga, Tb3Hg